# Crystal structures (calculated, from a machine-learned potential, ±0.05 eV/atom)

### MgPmAg2
Space group Fm-3m (No. 225), 16 atoms in the conventional cell
Cell: a = 7.035 Å
Pm ×4 at 0.5000 0.5000 0.0000
Mg ×4 at 0.5000 0.5000 0.5000
Ag ×8 at 0.2500 0.2500 0.7500
Volume 87.1 Å³ per formula unit, formation energy -0.249 eV/atom

### Rb4Ag2MgV2S8
Space group P-1 (No. 2), 17 atoms in the conventional cell
Cell: a = 5.789 Å, b = 7.160 Å, c = 12.252 Å, α = 78.03 °, β = 89.10 °, γ = 67.77 °
Rb ×2 at 0.7862 0.3698 0.1245
Rb ×2 at 0.7344 0.6877 0.5964
Mg ×1 at 0.5000 0.0000 0.0000
V ×2 at 0.2850 0.1410 0.7402
Ag ×2 at 0.7799 0.1487 0.7710
S ×2 at 0.6178 0.8573 0.8359
S ×2 at 0.0707 0.2185 0.8942
S ×2 at 0.1145 0.0260 0.6292
S ×2 at 0.3772 0.4031 0.6583
Volume 458.8 Å³ per formula unit, formation energy -1.058 eV/atom

### Rb4Ag2MgV2S8
Space group P1 (No. 1), 17 atoms in the conventional cell
Cell: a = 5.787 Å, b = 6.964 Å, c = 12.967 Å, α = 85.87 °, β = 80.02 °, γ = 65.59 °
Rb ×1 at 0.3027 0.2448 0.9058
Rb ×1 at 0.9034 0.7764 0.4424
Rb ×1 at 0.9556 0.2442 0.5945
Rb ×1 at 0.8184 0.7729 0.0580
Mg ×1 at 0.3920 0.7136 0.2501
V ×1 at 0.1239 0.2509 0.2499
V ×1 at 0.8617 0.7775 0.7500
Ag ×1 at 0.6732 0.1520 0.2497
Ag ×1 at 0.3741 0.7527 0.7502
S ×1 at 0.3213 0.4477 0.1552
S ×1 at 0.1284 0.0043 0.1379
S ×1 at 0.7306 0.4485 0.3440
S ×1 at 0.3644 0.0048 0.3621
S ×1 at 0.1985 0.5761 0.6442
S ×1 at 0.5768 0.9886 0.6580
S ×1 at 0.9367 0.9865 0.8432
S ×1 at 0.7281 0.5727 0.8545
Volume 468.7 Å³ per formula unit, formation energy -1.013 eV/atom

### Mg2RhAg
Space group Fm-3m (No. 225), 16 atoms in the conventional cell
Cell: a = 6.334 Å
Mg ×8 at 0.2500 0.7500 0.2500
Ag ×4 at 0.5000 0.0000 0.5000
Rh ×4 at 0.5000 0.5000 0.5000
Volume 63.5 Å³ per formula unit, formation energy -0.326 eV/atom

### Ag2MgV3TeS6
Space group Cm (No. 8), 26 atoms in the conventional cell
Cell: a = 5.528 Å, b = 9.391 Å, c = 10.907 Å, β = 104.02 °
Mg ×2 at 0.7420 0.0000 0.2295
V ×4 at 0.3803 0.1651 0.5200
V ×2 at 0.8786 0.0000 0.5215
Ag ×4 at 0.3280 0.2042 0.8940
Te ×2 at 0.7012 0.0000 0.9791
S ×4 at 0.6142 0.3320 0.6600
S ×4 at 0.4834 0.3303 0.3808
S ×2 at 0.6131 0.0000 0.6574
S ×2 at 0.4744 0.0000 0.3778
Volume 274.7 Å³ per formula unit, formation energy -0.828 eV/atom

### MgAgSb
Space group P4/nmm (No. 129), 6 atoms in the conventional cell, origin choice 2
Cell: a = 4.331 Å, c = 6.906 Å
Mg ×2 at 0.2500 0.2500 0.6930
Ag ×2 at 0.2500 0.7500 0.0000
Sb ×2 at 0.2500 0.2500 0.2779
Volume 64.8 Å³ per formula unit, formation energy -0.273 eV/atom

---

# Crystal structures (±5 kJ/mol per atom)

### MgSmAg
Space group P-62m (No. 189), 9 atoms in the conventional cell
Cell: a = 7.708 Å, c = 4.206 Å
Sm ×3 at 0.0000 0.4136 0.5000; neighbours 5 Ag at 3.13–3.19 Å, 6 Mg at 3.38–3.48 Å, 6 Sm at 4.02–4.21 Å
Mg ×3 at 0.0000 0.7568 0.0000; neighbours 4 Ag at 2.82–2.98 Å, 2 Mg at 3.25 Å, 6 Sm at 3.38–3.48 Å
Ag ×2 at 0.3333 0.6667 0.0000; neighbours 3 Mg at 2.98 Å, 6 Sm at 3.13 Å
Ag ×1 at 0.0000 0.0000 0.5000; neighbours 6 Mg at 2.82 Å, 3 Sm at 3.19 Å
Volume 72.1 Å³ per formula unit, formation energy -72 kJ/mol

### MgSmAg2
Space group Fm-3m (No. 225), 16 atoms in the conventional cell
Cell: a = 7.020 Å
Sm ×4 at 0.5000 0.5000 0.5000; neighbours 8 Ag at 3.04 Å, 6 Mg at 3.51 Å
Mg ×4 at 0.0000 0.0000 0.0000; neighbours 8 Ag at 3.04 Å, 6 Sm at 3.51 Å
Ag ×8 at 0.7500 0.2500 0.7500; neighbours 4 Mg at 3.04 Å, 4 Sm at 3.04 Å, 6 Ag at 3.51 Å
Volume 86.5 Å³ per formula unit, formation energy -95 kJ/mol

### Mg2SmAg
Space group Fm-3m (No. 225), 16 atoms in the conventional cell
Cell: a = 7.052 Å
Sm ×4 at 0.0000 0.0000 0.5000; neighbours 8 Mg at 3.05 Å, 6 Ag at 3.53 Å
Mg ×8 at 0.2500 0.2500 0.2500; neighbours 4 Sm at 3.05 Å, 4 Ag at 3.05 Å
Ag ×4 at 0.5000 0.0000 0.5000; neighbours 8 Mg at 3.05 Å, 6 Sm at 3.53 Å
Volume 87.7 Å³ per formula unit, formation energy -30 kJ/mol

### Mg5Tb2Ag
Space group R-3m (No. 166), 24 atoms in the conventional cell
Cell: a = 5.058 Å, c = 24.628 Å
Tb ×6 at 0.0000 0.0000 0.2464; neighbours 11 Mg at 3.03–3.52 Å, 3 Ag at 3.62 Å
Mg ×6 at 0.3333 0.6667 0.2953; neighbours 3 Ag at 3.07 Å, 4 Tb at 3.08–3.16 Å, 4 Mg at 3.17–3.47 Å
Mg ×6 at 0.0000 0.0000 0.1197; neighbours 1 Ag at 2.95 Å, 4 Tb at 3.03–3.12 Å, 3 Mg at 3.14 Å
Mg ×3 at 0.3333 0.6667 0.1667; neighbours 8 Mg at 3.14–3.17 Å, 6 Tb at 3.52 Å
Ag ×3 at 0.6667 0.3333 0.3333; neighbours 8 Mg at 2.95–3.07 Å, 6 Tb at 3.62 Å
Volume 181.9 Å³ per formula unit, formation energy -56 kJ/mol